# Relaxed crystal structures (calculated, from a machine-learned potential, ±0.7 kcal/mol per atom)

### Li3VP2O8
Space group P1 (No. 1), 56 atoms in the conventional cell
Cell: a = 8.579 Å, b = 8.645 Å, c = 8.759 Å, α = 85.09 °, β = 85.75 °, γ = 65.45 °
Li ×1 at 0.0895 0.3708 0.1496; neighbours 5 O at 2.02–2.39 Å
Li ×1 at 0.3591 0.2014 0.7767; neighbours 5 O at 1.97–2.39 Å
Li ×1 at 0.8652 0.0397 0.5688; neighbours 5 O at 1.98–2.42 Å
Li ×1 at 0.9045 0.0374 0.1849; neighbours 4 O at 1.88–2.06 Å
Li ×1 at 0.3688 0.5389 0.2897; neighbours 4 O at 1.90–2.18 Å
Li ×1 at 0.1052 0.8622 0.7463; neighbours 4 O at 1.91–2.20 Å
Li ×1 at 0.5508 0.3910 0.7894; neighbours 4 O at 1.94–2.18 Å
Li ×1 at 0.1411 0.0217 0.3733; neighbours 5 O at 1.95–2.40 Å
Li ×1 at 0.0279 0.1333 0.8598; neighbours 4 O at 1.89–2.10 Å
Li ×1 at 0.5956 0.9250 0.3911; neighbours 3 O at 1.89–2.10 Å
Li ×1 at 0.7894 0.6445 0.7186; neighbours 5 O at 1.97–2.43 Å
Li ×1 at 0.8368 0.7173 0.1367; neighbours 4 O at 1.90–2.04 Å
V ×1 at 0.5264 0.2258 0.1131; neighbours 6 O at 1.95–2.17 Å
V ×1 at 0.2200 0.5225 0.6135; neighbours 6 O at 1.96–2.09 Å
V ×1 at 0.7767 0.4786 0.3905; neighbours 6 O at 1.96–2.16 Å
V ×1 at 0.4768 0.7805 0.8934; neighbours 6 O at 1.94–2.12 Å
P ×1 at 0.2896 0.0247 0.0712; neighbours 4 O at 1.50–1.57 Å
P ×1 at 0.0338 0.2855 0.5620; neighbours 4 O at 1.52–1.56 Å
P ×1 at 0.5776 0.2377 0.4744; neighbours 4 O at 1.51–1.54 Å
P ×1 at 0.2368 0.5774 0.9736; neighbours 4 O at 1.50–1.55 Å
P ×1 at 0.7814 0.4145 0.0297; neighbours 4 O at 1.50–1.55 Å
P ×1 at 0.4265 0.7547 0.5318; neighbours 4 O at 1.50–1.55 Å
P ×1 at 0.9744 0.7317 0.4363; neighbours 4 O at 1.51–1.56 Å
P ×1 at 0.7251 0.9839 0.9199; neighbours 4 O at 1.51–1.57 Å
O ×1 at 0.1254 0.0322 0.1496; neighbours 1 P at 1.50 Å, 2 Li at 1.88–1.97 Å
O ×1 at 0.0415 0.1140 0.6267; neighbours 1 P at 1.52 Å, 4 Li at 1.98–2.40 Å
O ×1 at 0.3221 0.1759 0.1186; neighbours 1 P at 1.54 Å, 1 V at 1.97 Å, 1 Li at 2.02 Å
O ×1 at 0.1810 0.3143 0.6237; neighbours 1 P at 1.53 Å, 1 V at 1.96 Å, 1 Li at 1.98 Å
O ×1 at 0.6333 0.0549 0.5352; neighbours 1 P at 1.51 Å, 2 Li at 1.89–1.98 Å
O ×1 at 0.0633 0.6128 0.0485; neighbours 1 P at 1.50 Å, 2 Li at 1.90–2.13 Å
O ×1 at 0.7275 0.9708 0.0995; neighbours 1 P at 1.57 Å, 2 Li at 2.00–2.04 Å, 1 V at 2.17 Å
O ×1 at 0.9679 0.7088 0.6146; neighbours 1 P at 1.56 Å, 1 Li at 1.97 Å, 1 V at 2.09 Å
O ×1 at 0.1504 0.5846 0.3961; neighbours 1 P at 1.56 Å, 1 Li at 1.93 Å, 1 V at 2.00 Å
O ×1 at 0.5712 0.1624 0.8922; neighbours 1 P at 1.57 Å, 1 V at 2.02 Å, 2 Li at 2.04 Å
O ×1 at 0.3781 0.4760 0.0860; neighbours 1 P at 1.53 Å, 1 Li at 1.90 Å, 1 V at 2.01 Å
O ×1 at 0.4704 0.3591 0.5977; neighbours 1 P at 1.54 Å, 2 Li at 1.94–2.39 Å, 1 V at 2.02 Å
O ×1 at 0.4738 0.2785 0.3294; neighbours 1 P at 1.54 Å, 1 V at 1.96 Å, 1 Li at 2.06 Å
O ×1 at 0.2755 0.4684 0.8319; neighbours 1 P at 1.55 Å, 1 V at 1.98 Å, 2 Li at 2.18–2.20 Å
O ×1 at 0.7410 0.2664 0.4323; neighbours 1 P at 1.54 Å, 1 V at 1.98 Å, 1 Li at 2.11 Å
O ×1 at 0.2628 0.7387 0.9133; neighbours 1 P at 1.55 Å, 1 Li at 1.98 Å, 1 V at 2.01 Å
O ×1 at 0.7321 0.2695 0.0982; neighbours 1 P at 1.54 Å, 1 V at 1.95 Å, 1 Li at 2.06 Å
O ×1 at 0.2673 0.7271 0.5957; neighbours 1 P at 1.54 Å, 1 Li at 1.92 Å, 1 V at 1.96 Å
O ×1 at 0.7837 0.5183 0.1654; neighbours 1 P at 1.55 Å, 2 Li at 1.95–2.39 Å, 1 V at 1.97 Å
O ×1 at 0.5349 0.7386 0.6695; neighbours 1 P at 1.54 Å, 1 V at 2.01 Å, 1 Li at 2.05 Å
O ×1 at 0.5298 0.6102 0.4234; neighbours 1 P at 1.55 Å, 1 V at 1.96 Å, 1 Li at 2.18 Å
O ×1 at 0.6465 0.5281 0.9150; neighbours 1 P at 1.54 Å, 1 V at 2.06 Å, 2 Li at 2.11–2.43 Å
O ×1 at 0.4443 0.8517 0.1013; neighbours 1 P at 1.55 Å, 1 V at 1.94 Å
O ×1 at 0.8605 0.4363 0.6024; neighbours 1 P at 1.56 Å, 1 V at 1.99 Å, 1 Li at 1.99 Å
O ×1 at 0.0338 0.2994 0.3844; neighbours 1 P at 1.55 Å, 1 V at 2.10 Å, 2 Li at 2.17–2.19 Å
O ×1 at 0.2873 0.0337 0.8919; neighbours 1 P at 1.57 Å, 2 Li at 1.97–2.06 Å, 1 V at 2.12 Å
O ×1 at 0.9583 0.3405 0.9550; neighbours 1 P at 1.50 Å, 2 Li at 1.89–2.20 Å
O ×1 at 0.3751 0.9237 0.4423; neighbours 1 P at 1.50 Å, 2 Li at 1.92–1.95 Å
O ×1 at 0.8253 0.7052 0.3702; neighbours 1 P at 1.55 Å, 2 Li at 2.04–2.10 Å, 1 V at 2.16 Å
O ×1 at 0.6865 0.8387 0.8700; neighbours 1 P at 1.53 Å, 1 V at 2.05 Å, 1 Li at 2.08 Å
O ×1 at 0.9678 0.9054 0.3834; neighbours 1 P at 1.51 Å, 3 Li at 1.98–2.11 Å
O ×1 at 0.8869 0.9877 0.8436; neighbours 1 P at 1.51 Å, 3 Li at 1.91–2.42 Å
Volume 147.1 Å³ per formula unit, formation energy -841 kcal/mol

---

### Li4V3P8O29
Space group Cc (No. 9), 176 atoms in the conventional cell
Cell: a = 16.571 Å, b = 9.465 Å, c = 14.189 Å, β = 90.49 °
Li ×4 at 0.6623 0.5615 0.9430; neighbours 4 O at 1.86–2.00 Å
Li ×4 at 0.8813 0.7837 0.4547; neighbours 4 O at 1.89–2.15 Å
Li ×4 at 0.9599 0.7226 0.9367; neighbours 4 O at 1.92–2.16 Å
Li ×4 at 0.9978 0.0041 0.9971; neighbours 6 O at 2.10–2.34 Å
V ×4 at 0.5027 0.0559 0.7489; neighbours 6 O at 1.73–2.01 Å
V ×4 at 0.7200 0.2883 0.2647; neighbours 6 O at 1.83–2.01 Å
V ×4 at 0.7823 0.2154 0.7377; neighbours 6 O at 1.76–1.97 Å
P ×4 at 0.6515 0.5766 0.1541; neighbours 4 O at 1.47–1.58 Å
P ×4 at 0.8874 0.7998 0.6625; neighbours 4 O at 1.47–1.59 Å
P ×4 at 0.8373 0.4860 0.8686; neighbours 4 O at 1.48–1.60 Å
P ×4 at 0.9581 0.7420 0.1540; neighbours 4 O at 1.47–1.58 Å
P ×4 at 0.5396 0.2525 0.3375; neighbours 4 O at 1.47–1.61 Å
P ×4 at 0.6099 0.2990 0.8317; neighbours 4 O at 1.47–1.61 Å
P ×4 at 0.6680 0.9793 0.6389; neighbours 4 O at 1.45–1.63 Å
P ×4 at 0.8494 0.0596 0.3398; neighbours 4 O at 1.48–1.60 Å
O ×4 at 0.6006 0.5933 0.4055; neighbours 1 P at 1.47 Å, 2 Li at 1.86–2.34 Å
O ×4 at 0.6852 0.5603 0.6957; neighbours 1 P at 1.53 Å, 1 V at 1.83 Å
O ×4 at 0.7216 0.6842 0.1504; neighbours 1 P at 1.55 Å, 1 V at 1.85 Å
O ×4 at 0.7611 0.5772 0.8634; neighbours 1 P at 1.53 Å, 1 Li at 2.00 Å, 1 V at 2.01 Å
O ×4 at 0.8107 0.7191 0.6784; neighbours 1 P at 1.50 Å, 1 V at 1.95 Å
O ×4 at 0.9013 0.8976 0.9200; neighbours 1 P at 1.48 Å, 2 Li at 1.93–2.18 Å
O ×4 at 0.8716 0.8034 0.1645; neighbours 1 P at 1.56 Å, 1 V at 1.82 Å
O ×4 at 0.8254 0.6318 0.2886; neighbours 1 P at 1.60 Å, 1 V at 1.76 Å
O ×4 at 0.8491 0.4102 0.9587; neighbours 1 P at 1.48 Å, 1 Li at 1.91 Å
O ×4 at 0.9085 0.5766 0.8359; neighbours 1 P at 1.53 Å, 1 V at 2.01 Å, 1 Li at 2.16 Å
O ×4 at 0.9590 0.6938 0.6808; neighbours 1 P at 1.57 Å, 1 V at 1.77 Å
O ×4 at 0.5093 0.3112 0.2364; neighbours 2 P at 1.58–1.61 Å
O ×4 at 0.9895 0.8155 0.4119; neighbours 1 P at 1.47 Å, 2 Li at 1.92–2.10 Å
O ×4 at 0.9921 0.7776 0.0617; neighbours 1 P at 1.47 Å, 2 Li at 1.92–2.33 Å
O ×4 at 0.9536 0.5823 0.1750; neighbours 1 P at 1.54 Å, 1 V at 1.86 Å
O ×4 at 0.5443 0.1851 0.8417; neighbours 1 P at 1.54 Å, 1 V at 1.92 Å, 1 Li at 1.98 Å
O ×4 at 0.5904 0.3664 0.7300; neighbours 2 P at 1.58–1.61 Å
O ×4 at 0.6095 0.4365 0.5628; neighbours 1 P at 1.47 Å, 2 Li at 1.92–2.14 Å
O ×4 at 0.6278 0.2970 0.3467; neighbours 1 P at 1.53 Å, 1 V at 1.93 Å, 1 Li at 1.99 Å
O ×4 at 0.5347 0.0915 0.3285; neighbours 1 P at 1.53 Å, 1 V at 1.87 Å
O ×4 at 0.5925 0.0614 0.6873; neighbours 1 P at 1.63 Å, 1 V at 1.73 Å
O ×4 at 0.6612 0.1658 0.1839; neighbours 1 P at 1.52 Å, 1 V at 1.89 Å
O ×4 at 0.6929 0.2316 0.8216; neighbours 1 P at 1.52 Å, 1 V at 1.91 Å
O ×4 at 0.6627 0.0060 0.0370; neighbours 1 P at 1.45 Å
O ×4 at 0.7700 0.1447 0.3300; neighbours 1 P at 1.55 Å, 1 V at 1.84 Å
O ×4 at 0.7421 0.0529 0.6868; neighbours 1 P at 1.56 Å, 1 V at 1.82 Å
O ×4 at 0.8307 0.0993 0.8385; neighbours 1 P at 1.54 Å, 1 V at 1.97 Å, 1 Li at 2.15 Å
O ×4 at 0.8995 0.1277 0.0720; neighbours 1 P at 1.47 Å, 2 Li at 1.89–2.28 Å
O ×4 at 0.8977 0.0879 0.2448; neighbours 2 P at 1.59 Å
Volume 556.3 Å³ per formula unit, formation energy -2457 kcal/mol

---

### LiVP4O12
Space group C2/c (No. 15), 72 atoms in the conventional cell
Cell: a = 7.871 Å, b = 11.213 Å, c = 9.415 Å, β = 93.46 °
Li ×4 at 0.0000 0.8248 0.2500; neighbours 4 O at 1.84–2.22 Å
V ×4 at 0.0000 0.1140 0.2500; neighbours 6 O at 1.97–2.06 Å
P ×8 at 0.9390 0.6731 0.9613; neighbours 4 O at 1.46–1.61 Å
P ×8 at 0.2611 0.4586 0.4689; neighbours 4 O at 1.49–1.57 Å
O ×8 at 0.9894 0.7156 0.1038; neighbours 1 P at 1.46 Å, 1 Li at 1.84 Å
O ×8 at 0.6256 0.4783 0.1516; neighbours 1 P at 1.50 Å, 1 V at 2.06 Å, 1 Li at 2.22 Å
O ×8 at 0.7848 0.5804 0.9604; neighbours 2 P at 1.57–1.60 Å
O ×8 at 0.8801 0.2428 0.3458; neighbours 1 P at 1.49 Å, 1 V at 1.97 Å
O ×8 at 0.3309 0.3806 0.5866; neighbours 1 P at 1.49 Å, 1 V at 1.97 Å
O ×8 at 0.0871 0.5909 0.9016; neighbours 2 P at 1.57–1.61 Å
Volume 207.4 Å³ per formula unit, formation energy -1038 kcal/mol

---

### Li4V7P6O24
Space group P-1 (No. 2), 41 atoms in the conventional cell
Cell: a = 6.543 Å, b = 8.796 Å, c = 8.879 Å, α = 103.04 °, β = 95.42 °, γ = 102.35 °
Li ×2 at 0.4240 0.1661 0.1319; neighbours 3 O at 1.94–2.33 Å
Li ×2 at 0.5669 0.3872 0.6464; neighbours 3 O at 1.90–2.05 Å
V ×2 at 0.1868 0.0319 0.6336; neighbours 6 O at 2.05–2.30 Å
V ×2 at 0.1847 0.6483 0.0221; neighbours 6 O at 2.07–2.15 Å
V ×2 at 0.0297 0.3893 0.6257; neighbours 6 O at 2.10–2.32 Å
V ×1 at 0.0000 0.0000 0.0000; neighbours 6 O at 2.04–2.21 Å
P ×2 at 0.7096 0.7066 0.1057; neighbours 4 O at 1.53–1.57 Å
P ×2 at 0.7147 0.0947 0.7206; neighbours 4 O at 1.52–1.58 Å
P ×2 at 0.0497 0.3092 0.3053; neighbours 4 O at 1.51–1.58 Å
O ×2 at 0.8905 0.3792 0.2189; neighbours 1 P at 1.55 Å, 2 V at 2.10–2.11 Å
O ×2 at 0.9337 0.2161 0.4113; neighbours 1 P at 1.53 Å, 2 V at 2.09 Å
O ×2 at 0.1616 0.2104 0.1947; neighbours 1 P at 1.51 Å, 1 Li at 1.94 Å, 1 V at 2.21 Å
O ×2 at 0.8623 0.0269 0.6160; neighbours 1 P at 1.52 Å, 2 V at 2.10–2.14 Å
O ×2 at 0.8591 0.6065 0.0382; neighbours 1 P at 1.53 Å, 2 V at 2.11–2.13 Å
O ×2 at 0.7993 0.8887 0.1267; neighbours 1 P at 1.54 Å, 2 V at 2.04–2.07 Å
O ×2 at 0.7702 0.0959 0.8959; neighbours 1 P at 1.56 Å, 2 V at 2.11–2.15 Å, 1 Li at 2.33 Å
O ×2 at 0.7568 0.2794 0.7266; neighbours 1 P at 1.58 Å, 1 Li at 1.90 Å, 2 V at 2.15–2.21 Å
O ×2 at 0.6989 0.6933 0.2786; neighbours 1 P at 1.57 Å, 1 Li at 1.97 Å, 2 V at 2.22–2.30 Å
O ×2 at 0.1992 0.4615 0.4250; neighbours 1 P at 1.58 Å, 1 Li at 2.05 Å, 2 V at 2.27–2.32 Å
O ×2 at 0.5011 0.3374 0.0045; neighbours 1 P at 1.53 Å, 1 V at 2.07 Å, 1 Li at 2.09 Å
O ×2 at 0.5122 0.0004 0.3372; neighbours 1 P at 1.52 Å, 1 V at 2.05 Å
Volume 480.8 Å³ per formula unit, formation energy -2326 kcal/mol

---

### LiV2P2O8
Space group P2_1 (No. 4), 26 atoms in the conventional cell
Cell: a = 4.728 Å, b = 10.132 Å, c = 5.790 Å, β = 91.21 °
Li ×2 at 0.2487 0.2467 0.2698; neighbours 6 O at 2.01–2.25 Å
V ×2 at 0.7298 0.0253 0.4973; neighbours 6 O at 2.09–2.19 Å
V ×2 at 0.7796 0.4775 0.0012; neighbours 6 O at 1.97–2.09 Å
P ×2 at 0.6505 0.1596 0.9958; neighbours 4 O at 1.51–1.58 Å
P ×2 at 0.8249 0.3444 0.5008; neighbours 4 O at 1.50–1.59 Å
O ×2 at 0.5088 0.0799 0.7965; neighbours 1 P at 1.55 Å, 2 V at 2.09–2.12 Å
O ×2 at 0.4951 0.0907 0.2024; neighbours 1 P at 1.58 Å, 1 Li at 2.01 Å, 2 V at 2.08–2.12 Å
O ×2 at 0.9678 0.1416 0.0102; neighbours 1 P at 1.51 Å, 1 V at 2.05 Å, 1 Li at 2.25 Å
O ×2 at 0.9410 0.2060 0.4953; neighbours 1 P at 1.51 Å, 1 Li at 2.02 Å, 1 V at 2.09 Å
O ×2 at 0.5625 0.3035 0.9996; neighbours 1 P at 1.52 Å, 1 V at 2.04 Å, 1 Li at 2.25 Å
O ×2 at 0.5076 0.3520 0.4873; neighbours 1 P at 1.50 Å, 1 Li at 2.04 Å, 1 V at 2.09 Å
O ×2 at 0.9521 0.4252 0.7085; neighbours 1 P at 1.56 Å, 2 V at 1.97–2.19 Å
O ×2 at 0.9680 0.4195 0.2912; neighbours 1 P at 1.59 Å, 2 V at 1.97–2.15 Å, 1 Li at 2.20 Å
Volume 138.7 Å³ per formula unit, formation energy -770 kcal/mol

---

### LiVP2O7
Space group P2_1/c (No. 14), 44 atoms in the conventional cell
Cell: a = 5.071 Å, b = 8.034 Å, c = 13.590 Å, β = 107.05 °
Li ×4 at 0.9242 0.2447 0.7234; neighbours 4 O at 1.94–2.08 Å
V ×4 at 0.3470 0.1481 0.1247; neighbours 6 O at 1.95–2.15 Å
P ×4 at 0.7243 0.2903 0.4785; neighbours 4 O at 1.51–1.60 Å
P ×4 at 0.5377 0.0413 0.3137; neighbours 4 O at 1.51–1.57 Å
O ×4 at 0.7081 0.4445 0.7385; neighbours 1 P at 1.52 Å, 1 Li at 1.99 Å, 1 V at 2.15 Å
O ×4 at 0.2790 0.1440 0.2632; neighbours 1 P at 1.53 Å, 1 Li at 1.94 Å, 1 V at 2.01 Å
O ×4 at 0.5493 0.6787 0.5011; neighbours 1 P at 1.51 Å, 1 V at 1.95 Å
O ×4 at 0.2133 0.9185 0.0931; neighbours 1 P at 1.51 Å, 1 V at 1.97 Å
O ×4 at 0.4619 0.8656 0.3331; neighbours 1 P at 1.51 Å, 1 V at 2.00 Å, 1 Li at 2.08 Å
O ×4 at 0.0412 0.7627 0.9239; neighbours 1 P at 1.51 Å, 1 V at 2.02 Å, 1 Li at 2.07 Å
O ×4 at 0.7014 0.1137 0.4218; neighbours 2 P at 1.57–1.60 Å
Volume 132.3 Å³ per formula unit, formation energy -649 kcal/mol